# Crystal structures (computed, from a machine-learned potential, ±3 kJ/mol per atom)

Cu3TeO8
Space group Pc (No. 7), 48 atoms in the conventional cell
Cell: a = 7.994 Å, b = 9.462 Å, c = 10.571 Å, β = 124.72 °
Cu ×2 at 0.8937 0.0807 0.5772
Cu ×2 at 0.1087 0.4362 0.4204
Cu ×2 at 0.4301 0.1743 0.5985
Cu ×2 at 0.5603 0.3231 0.3995
Cu ×2 at 0.4634 0.8243 0.6049
Cu ×2 at 0.5445 0.6749 0.4012
Te ×2 at 0.3758 0.0367 0.3144
Te ×2 at 0.6174 0.4614 0.6828
O ×2 at 0.4914 0.5081 0.7933
O ×2 at 0.5104 0.9992 0.2145
O ×2 at 0.7453 0.5950 0.0854
O ×2 at 0.2436 0.9073 0.9029
O ×2 at 0.3648 0.7713 0.7271
O ×2 at 0.6330 0.7205 0.2736
O ×2 at 0.6256 0.8577 0.9884
O ×2 at 0.3684 0.6277 0.0087
O ×2 at 0.4770 0.8669 0.4311
O ×2 at 0.5350 0.6367 0.5757
O ×2 at 0.1403 0.9728 0.1309
O ×2 at 0.8581 0.5212 0.8618
O ×2 at 0.9076 0.7772 0.9547
O ×2 at 0.0854 0.7214 0.0233
O ×2 at 0.8787 0.0431 0.1944
O ×2 at 0.1414 0.4160 0.8355
Volume 164.3 Å³ per formula unit, formation energy -592 kJ/mol

---

P3Te2O12
Space group R-3 (No. 148), 102 atoms in the conventional cell
Cell: a = 8.554 Å, c = 21.479 Å
Te ×6 at 0.3333 0.6667 0.8033
Te ×6 at 0.6667 0.3333 0.6747
P ×18 at 0.3018 0.9984 0.7545
O ×18 at 0.2072 0.7522 0.9527
O ×18 at 0.4383 0.1818 0.7262
O ×18 at 0.3676 0.8598 0.7454
O ×18 at 0.2639 0.0180 0.8208
Volume 226.8 Å³ per formula unit, formation energy -2946 kJ/mol

---

# Crystal structures (±1.5 kcal/mol per atom)

Na8In2Ti2Si5SO24
Space group P1 (No. 1), 126 atoms in the conventional cell
Cell: a = 8.983 Å, b = 8.993 Å, c = 21.632 Å, α = 89.86 °, β = 89.52 °, γ = 60.06 °
Na: neighbours 6 to 8 O at 2.30–3.04 Å
Ti: neighbours 6 O at 1.80–2.36 Å
In: neighbours 6 O at 2.02–2.54 Å
Si: neighbours 4 O at 1.60–1.67 Å
S: neighbours 4 O at 1.46–1.48 Å
O: neighbours 0 to 1 Si at 1.60–1.67 Å, 0 to 1 In at 2.02–2.54 Å, 1 to 3 Na at 2.30–3.04 Å, 0 to 1 Ti at 1.80–2.36 Å, 0 to 1 S at 1.46–1.48 Å
Volume 504.8 Å³ per formula unit, formation energy -2538 kcal/mol

---

SrNb8O14
Space group Pbam (No. 55), 46 atoms in the conventional cell
Cell: a = 9.176 Å, b = 10.243 Å, c = 5.922 Å
Sr ×2 at 0.5000 0.0000 0.5000
Nb ×4 at 0.3841 0.1641 0.0000
Nb ×4 at 0.3793 0.6641 0.5000
Nb ×8 at 0.6260 0.5768 0.7316
O ×8 at 0.5051 0.7533 0.7472
O ×8 at 0.7383 0.9143 0.2534
O ×2 at 0.5000 0.0000 0.0000
O ×4 at 0.2357 0.8183 0.0000
O ×4 at 0.2359 0.3477 0.5000
O ×2 at 0.0000 0.0000 0.0000
Volume 278.3 Å³ per formula unit, formation energy -1455 kcal/mol

---

Th2Co17
Space group R-3m (No. 166), 57 atoms in the conventional cell
Cell: a = 8.359 Å, c = 12.178 Å
Th ×6 at 0.6667 0.3333 0.9903
Co ×18 at 0.4981 0.9962 0.8458
Co ×6 at 0.6667 0.3333 0.4295
Co ×9 at 0.1667 0.3333 0.8333
Co ×18 at 0.2847 0.0000 0.0000
Volume 245.6 Å³ per formula unit, formation energy -48 kcal/mol
Same arrangement of atoms: Ho2Co17, Sm2Co17, Nd2Fe17, Sm2Fe17

---

BaMnGe
Space group P4/nmm (No. 129), 6 atoms in the conventional cell, origin choice 2
Cell: a = 4.516 Å, c = 7.816 Å
Ba ×2 at 0.7500 0.7500 0.6685
Mn ×2 at 0.2500 0.7500 0.0000
Ge ×2 at 0.2500 0.2500 0.8095
Volume 79.7 Å³ per formula unit, formation energy -32 kcal/mol
Same arrangement of atoms: SmCoSi, CsMnBi, PrFeSi, SmCoP

---

CuSn
Space group P6_3/mmc (No. 194), 4 atoms in the conventional cell
Cell: a = 4.098 Å, c = 5.039 Å
Cu ×2 at 0.0000 0.0000 0.0000
Sn ×2 at 0.3333 0.6667 0.2500
Volume 36.6 Å³ per formula unit, formation energy -3 kcal/mol

---

Ba8Mn8O23
Space group Amm2 (No. 38), 78 atoms in the conventional cell
Cell: a = 18.857 Å, b = 5.643 Å, c = 9.859 Å
Ba ×4 at 0.1356 0.0000 0.3278
Ba ×4 at 0.3764 0.0000 0.3375
Ba ×2 at 0.0000 0.5000 0.4971
Ba ×4 at 0.7453 0.5000 0.1687
Ba ×2 at 0.5000 0.5000 0.1716
Mn ×4 at 0.6921 0.0000 0.0044
Mn ×4 at 0.1767 0.5000 0.4989
Mn ×4 at 0.4361 0.0000 0.0048
Mn ×4 at 0.9286 0.5000 0.1688
O ×4 at 0.5000 0.2736 0.4300
O ×8 at 0.2457 0.2767 0.4291
O ×4 at 0.2441 0.0000 0.1514
O ×4 at 0.0000 0.7200 0.2224
O ×4 at 0.6268 0.5000 0.3552
O ×4 at 0.1276 0.5000 0.3388
O ×2 at 0.5000 0.0000 0.1548
O ×8 at 0.3729 0.7741 0.0796
O ×8 at 0.1212 0.7483 0.0737
Volume 524.6 Å³ per formula unit, formation energy -2310 kcal/mol

---

Sm2TlIn
Space group Fm-3m (No. 225), 16 atoms in the conventional cell
Cell: a = 7.609 Å
Sm ×8 at 0.2500 0.7500 0.7500
Tl ×4 at 0.0000 0.5000 0.5000
In ×4 at 0.0000 0.0000 0.5000
Volume 110.1 Å³ per formula unit, formation energy -54 kcal/mol
Same arrangement of atoms: Eu2ZnCd, Yb2CdGe

---

Dy4In5S13
Space group Pbam (No. 55), 44 atoms in the conventional cell
Cell: a = 11.824 Å, b = 20.960 Å, c = 3.825 Å
Dy ×4 at 0.1774 0.8406 0.0000
Dy ×4 at 0.0203 0.6715 0.0000
In ×2 at 0.0000 0.0000 0.0000
In ×4 at 0.3452 0.9906 0.5000
In ×4 at 0.3427 0.6666 0.5000
S ×4 at 0.3541 0.8658 0.5000
S ×4 at 0.0891 0.7609 0.5000
S ×4 at 0.0033 0.9089 0.5000
S ×4 at 0.2044 0.9752 0.0000
S ×4 at 0.3392 0.7388 0.0000
S ×4 at 0.1576 0.6120 0.5000
S ×2 at 0.5000 0.0000 0.0000
Volume 473.9 Å³ per formula unit, formation energy -739 kcal/mol